# Relaxed crystal structures (calculated, ±5 kJ/mol per atom)

### Sb2TeSe2
Space group R-3m (No. 166), 15 atoms in the conventional cell
Cell: a = 4.084 Å, c = 28.974 Å
Sb ×6 at 0.0000 0.0000 0.4043; neighbours 3 Se at 2.80 Å, 3 Te at 3.13 Å
Te ×3 at 0.3333 0.6667 0.6667; neighbours 6 Sb at 3.13 Å
Se ×6 at 0.3333 0.6667 0.4563; neighbours 3 Sb at 2.80 Å
Volume 139.5 Å³ per formula unit, formation energy -83 kJ/mol
Same arrangement of atoms: Bi2TeSe2

---

### Tb2CoIn8
Space group P4/mmm (No. 123), 11 atoms in the conventional cell
Cell: a = 4.531 Å, c = 11.933 Å
Tb ×2 at 0.5000 0.5000 0.3077; neighbours 12 In at 3.19–3.22 Å, 1 Co at 3.67 Å, 5 Tb at 4.53–4.59 Å
In ×4 at 0.5000 0.0000 0.1201; neighbours 2 Co at 2.68 Å, 7 In at 2.87–3.20 Å, 2 Tb at 3.19 Å
In ×2 at 0.0000 0.0000 0.3074; neighbours 8 In at 3.18–3.23 Å, 4 Tb at 3.20 Å
In ×2 at 0.5000 0.0000 0.5000; neighbours 8 In at 3.20–3.23 Å, 4 Tb at 3.22 Å
Co ×1 at 0.5000 0.5000 0.0000; neighbours 8 In at 2.68 Å, 2 Tb at 3.67 Å
Volume 245.0 Å³ per formula unit, formation energy -465 kJ/mol
Same arrangement of atoms: Ho2CoGa8, Pr2PdIn8, Y2CoIn8, U2RhIn8

---

### H4N2O3
Space group P1 (No. 1), 18 atoms in the conventional cell
Cell: a = 4.818 Å, b = 5.874 Å, c = 6.024 Å, α = 101.10 °, β = 98.24 °, γ = 95.52 °
H ×1 at 0.7943 0.7054 0.4290; neighbours 1 O at 0.97 Å
H ×1 at 0.4940 0.5695 0.3657; neighbours 1 O at 0.97 Å
H ×1 at 0.1278 0.3042 0.0421; neighbours 1 O at 0.97 Å
H ×1 at 0.9967 0.5333 0.0560; neighbours 1 O at 0.97 Å
H ×1 at 0.4734 0.6411 0.9751; neighbours 1 N at 1.02 Å
H ×1 at 0.6739 0.6405 0.7535; neighbours 1 N at 1.03 Å
H ×1 at 0.9140 0.2151 0.4351; neighbours 1 N at 1.02 Å
H ×1 at 0.1289 0.3801 0.6821; neighbours 1 N at 1.01 Å
N ×1 at 0.6615 0.6864 0.9256; neighbours 2 H at 1.02 Å, 1 N at 1.35 Å
N ×1 at 0.1098 0.2646 0.5304; neighbours 2 H at 1.01 Å, 1 N at 1.35 Å
N ×1 at 0.2520 0.0821 0.5563; neighbours 2 O at 1.22 Å, 1 N at 1.35 Å
N ×1 at 0.7634 0.9129 0.0130; neighbours 2 O at 1.22 Å, 1 N at 1.35 Å
O ×1 at 0.6794 0.5711 0.4533; neighbours 2 H at 0.97 Å
O ×1 at 0.1743 0.4702 0.0488; neighbours 2 H at 0.97 Å
O ×1 at 0.1631 0.8902 0.4299; neighbours 1 N at 1.23 Å
O ×1 at 0.4687 0.1217 0.6981; neighbours 1 N at 1.22 Å
O ×1 at 0.6555 0.0201 0.1665; neighbours 1 N at 1.22 Å
O ×1 at 0.9695 0.9916 0.9396; neighbours 1 N at 1.23 Å
Volume 82.1 Å³ per formula unit, formation energy -417 kJ/mol